# Crystal structures (computed, machine-learned potential, ±0.05 eV/atom)

GdErHg2
Space group Fm-3m (No. 225), 16 atoms in the conventional cell
Cell: a = 7.327 Å
Gd ×4 at 0.0000 0.5000 0.5000; neighbours 8 Hg at 3.17 Å, 6 Er at 3.66 Å
Er ×4 at 0.5000 0.0000 0.0000; neighbours 8 Hg at 3.17 Å, 6 Gd at 3.66 Å
Hg ×8 at 0.7500 0.7500 0.2500; neighbours 4 Gd at 3.17 Å, 4 Er at 3.17 Å
Volume 98.4 Å³ per formula unit, formation energy -0.636 eV/atom
Same arrangement of atoms: Be2IrPt, HoLuTl2, YbPmAg2, SrPmPt2

GdErIn2
Space group Fm-3m (No. 225), 16 atoms in the conventional cell
Cell: a = 7.443 Å
Gd ×4 at 0.5000 0.0000 0.0000; neighbours 8 In at 3.22 Å, 6 Er at 3.72 Å
Er ×4 at 0.5000 0.0000 0.5000; neighbours 8 In at 3.22 Å, 6 Gd at 3.72 Å
In ×8 at 0.7500 0.7500 0.7500; neighbours 4 Gd at 3.22 Å, 4 Er at 3.22 Å
Volume 103.1 Å³ per formula unit, formation energy -0.573 eV/atom
Same arrangement of atoms: YbYPt2, PmLuAl2, NaSmTl2, MgDyAu2

GdErIr2
Space group Fm-3m (No. 225), 16 atoms in the conventional cell
Cell: a = 6.796 Å
Gd ×4 at 0.5000 0.5000 0.0000; neighbours 8 Ir at 2.94 Å, 6 Er at 3.40 Å, 12 Gd at 4.81 Å
Er ×4 at 0.0000 0.0000 0.5000; neighbours 8 Ir at 2.94 Å, 6 Gd at 3.40 Å
Ir ×8 at 0.7500 0.7500 0.2500; neighbours 4 Gd at 2.94 Å, 4 Er at 2.94 Å, 6 Ir at 3.40 Å
Volume 78.5 Å³ per formula unit, formation energy -0.749 eV/atom
Same arrangement of atoms: YbTaRu2, BeTaRu2, TmPd2Ga